# Lowest-energy products of mixtures of solids, 0 K (calculated)

NdI3 + MnI2: no products of lower energy found
CrTe3 + RuTe2: no products of lower energy found
Pr2Te3 + Cr: no products of lower energy found
ZnBr2 + NbBr5: no products of lower energy found
6 Tb2S3 + 12 GeS -> 6 Ge + GeS2 + Tb12Ge5S28   -20 ± 30 kcal/mol
YbCl3 + 3 K -> Yb + 3 KCl   -91 ± 3 kcal/mol
2 TlCl + MoCl4 -> Tl2MoCl6   -20 ± 1.5 kcal/mol
BaCl2 + Pt: no products of lower energy found


LuN + Sr3N2: no products of lower energy found
CeF3 + W: no products of lower energy found


SrCl2 + Co: no products of lower energy found
Gd2O3 + PuO2: no products of lower energy found


SrCl2 + CeCl3: no products of lower energy found

CrCl3 + CaCl2: no products of lower energy found

NiF2 + Tc: no products of lower energy found

RuCl3 + La → Ru + LaCl3
Formation energies (eV): RuCl3 -2.66; La 0.00; Ru 0.00; LaCl3 -11.15.
ΔE = 1×(0.00) + 1×(-11.15) − 1×(-2.66) − 1×(0.00) = -8.49 ± 0.1 eV


9 TiSe2 + 9 Pu = 3 Pu3Se4 + 2 Ti2Se + Ti5Se4   -25.49 ± 1.4 eV
NiI2 + CoI2: no products of lower energy found
HfSe2 + PdSe2: no products of lower energy found


SbF5 + CuF2: no products of lower energy found

Ge3N4 + 4 Eu → 3 Ge + 4 EuN
Formation energies (eV): Ge3N4 -1.181; Eu 0.000; Ge 0.000; EuN -2.458.
ΔE = 3×(0.000) + 4×(-2.458) − 1×(-1.181) − 4×(0.000) ≈ -8.65 ± 0.9 eV

2 GeO2 + In2O3 → In2Ge2O7
Formation energies (eV): GeO2 -6.012; In2O3 -9.625; In2Ge2O7 -21.696.
ΔE = 1×(-21.696) − 2×(-6.012) − 1×(-9.625) ≈ -0.05 ± 0.18 eV

BiBr3 + AuBr3 → BiAuBr6
Formation energies (eV): BiBr3 -2.70; AuBr3 -0.41; BiAuBr6 -3.24.
ΔE = 1×(-3.24) − 1×(-2.70) − 1×(-0.41) = -0.13 ± 0.06 eV